Relaxed crystal structures (computed, ±1.2 kcal/mol per atom)

Pm2CdSn
Space group Fm-3m (No. 225), 16 atoms in the conventional cell
Cell: a = 7.543 Å
Pm ×8 at 0.7500 0.2500 0.2500
Cd ×4 at 0.0000 0.5000 0.5000
Sn ×4 at 0.0000 0.5000 0.0000
Volume 107.3 Å³ per formula unit, formation energy -57 kcal/mol

Pm2CdTl
Space group Fm-3m (No. 225), 16 atoms in the conventional cell
Cell: a = 7.593 Å
Pm ×8 at 0.7500 0.7500 0.2500
Tl ×4 at 0.0000 0.0000 0.0000
Cd ×4 at 0.5000 0.5000 0.5000
Volume 109.4 Å³ per formula unit, formation energy -44 kcal/mol

PmZn2Cd
Space group Fm-3m (No. 225), 16 atoms in the conventional cell
Cell: a = 6.821 Å
Pm ×4 at 0.0000 0.0000 0.0000
Zn ×8 at 0.2500 0.2500 0.7500
Cd ×4 at 0.5000 0.5000 0.5000
Volume 79.3 Å³ per formula unit, formation energy -33 kcal/mol

PrCd2
Space group P6/mmm (No. 191), 3 atoms in the conventional cell
Cell: a = 5.027 Å, c = 3.394 Å
Pr ×1 at 0.0000 0.0000 0.0000
Cd ×2 at 0.3333 0.6667 0.5000
Volume 74.3 Å³ per formula unit, formation energy -27 kcal/mol

Pr3Cd
Space group I4/mmm (No. 139), 8 atoms in the conventional cell
Cell: a = 4.830 Å, c = 10.050 Å
Pr ×4 at 0.0000 0.5000 0.2500
Pr ×2 at 0.5000 0.5000 0.0000
Cd ×2 at 0.5000 0.5000 0.5000
Volume 117.2 Å³ per formula unit, formation energy -12 kcal/mol

Pr13Cd58
Space group P6_3/mmc (No. 194), 142 atoms in the conventional cell
Cell: a = 15.664 Å, c = 15.315 Å
Pr ×12 at 0.4120 0.2060 0.5515
Pr ×6 at 0.8724 0.7447 0.2500
Pr ×6 at 0.0869 0.5435 0.7500
Pr ×2 at 0.0000 0.0000 0.0000
Cd ×12 at 0.9056 0.0944 0.6564
Cd ×12 at 0.0000 0.1988 0.0000
Cd ×24 at 0.6356 0.9648 0.6022
Cd ×12 at 0.6008 0.3992 0.0520
Cd ×12 at 0.5614 0.1228 0.6457
Cd ×6 at 0.7320 0.2680 0.7500
Cd ×12 at 0.5302 0.7651 0.8416
Cd ×12 at 0.9173 0.6394 0.7500
Cd ×4 at 0.6667 0.3333 0.5962
Cd ×2 at 0.3333 0.6667 0.7500
Cd ×6 at 0.5000 0.0000 0.5000
Cd ×2 at 0.0000 0.0000 0.2500
Volume 1627.3 Å³ per formula unit, formation energy -483 kcal/mol

Pr11Cd45
Space group F-43m (No. 216), 448 atoms in the conventional cell
Cell: a = 21.676 Å
Pr ×4 at 0.2500 0.7500 0.2500
Pr ×48 at 0.2362 0.0764 0.9236
Pr ×4 at 0.0000 0.0000 0.0000
Pr ×16 at 0.8434 0.8434 0.1566
Pr ×16 at 0.0879 0.0879 0.4121
Cd ×16 at 0.1667 0.1667 0.8333
Cd ×16 at 0.8377 0.8377 0.6623
Cd ×24 at 0.2500 0.2500 0.9073
Cd ×48 at 0.8595 0.9539 0.0461
Cd ×16 at 0.0859 0.0859 0.9141
Cd ×48 at 0.9867 0.8116 0.1884
Cd ×4 at 0.7500 0.7500 0.2500
Cd ×48 at 0.1096 0.2043 0.2957
Cd ×48 at 0.2378 0.0774 0.4226
Cd ×4 at 0.0000 0.0000 0.5000
Cd ×16 at 0.9198 0.9198 0.5802
Cd ×24 at 0.0000 0.0000 0.6616
Cd ×48 at 0.9865 0.3337 0.1663
Volume 1273.0 Å³ per formula unit, formation energy -407 kcal/mol

PrCd11
Space group Pm-3m (No. 221), 36 atoms in the conventional cell
Cell: a = 9.244 Å
Pr ×3 at 0.5000 0.5000 0.0000
Cd ×1 at 0.0000 0.0000 0.0000
Cd ×8 at 0.6572 0.6572 0.3428
Cd ×12 at 0.8452 0.8452 0.5000
Cd ×12 at 0.7660 0.7660 0.0000
Volume 263.3 Å³ per formula unit, formation energy -50 kcal/mol

---

Relaxed crystal structures (±5 kJ/mol per atom)

### PrCd6
Space group Immm (No. 71), 168 atoms in the conventional cell
Cell: a = 15.474 Å, b = 15.527 Å, c = 15.736 Å
Pr ×8 at 0.2008 0.5000 0.3078
Pr ×8 at 0.0000 0.8091 0.3029
Pr ×8 at 0.6851 0.7982 0.5000
Cd ×16 at 0.8393 0.1606 0.8362
Cd ×8 at 0.9049 0.0000 0.7403
Cd ×8 at 0.0000 0.7763 0.0901
Cd ×8 at 0.7377 0.5933 0.5000
Cd ×8 at 0.6510 0.0000 0.5951
Cd ×8 at 0.0000 0.5948 0.3488
Cd ×8 at 0.9022 0.8456 0.5000
Cd ×4 at 0.5000 0.5000 0.0875
Cd ×4 at 0.5000 0.0962 0.5000
Cd ×4 at 0.9043 0.5000 0.5000
Cd ×16 at 0.7954 0.1222 0.6569
Cd ×16 at 0.8872 0.6601 0.1991
Cd ×16 at 0.8404 0.6978 0.6166
Cd ×4 at 0.8072 0.0000 0.5000
Cd ×4 at 0.0000 0.5000 0.1938
Cd ×4 at 0.0000 0.6910 0.5000
Cd ×8 at 0.4104 0.5000 0.4140
Volume 157.5 Å³ per formula unit, formation energy -166 kJ/mol

### Pr23Pt7Cd4
Space group P6_3mc (No. 186), 68 atoms in the conventional cell
Cell: a = 9.978 Å, c = 22.490 Å
Pr ×6 at 0.4128 0.2064 0.2219
Pr ×6 at 0.5887 0.7944 0.4455
Pr ×6 at 0.4194 0.2097 0.4907
Pr ×6 at 0.7427 0.8713 0.1384
Pr ×6 at 0.9140 0.4570 0.3569
Pr ×2 at 0.0000 0.0000 0.4920
Pr ×6 at 0.9209 0.4604 0.0841
Pr ×6 at 0.6036 0.8018 0.2841
Pr ×2 at 0.3333 0.6667 0.1403
Cd ×2 at 0.0000 0.0000 0.2516
Cd ×6 at 0.2135 0.1068 0.3626
Pt ×6 at 0.0461 0.5231 0.2095
Pt ×2 at 0.3333 0.6667 0.3612
Pt ×6 at 0.2834 0.1417 0.0635
Volume 969.5 Å³ per formula unit, formation energy -1938 kJ/mol
Same arrangement of atoms: Ce23Ir7Cd4, Nd23Pt7Cd4, La23Rh7Cd4, La23Ni7Cd4